Reactions of solids, 0 K (calculated, from a machine-learned potential)

Na2S + Ag2Se = Na2Se + Ag2S   16 ± 17 kJ/mol
2 AgF + ZnBr2 = 2 AgBr + ZnF2   -232 ± 5 kJ/mol
Cd3N2 + Y2O3 = 3 CdO + 2 YN   181 ± 30 kJ/mol
3 Li2Se + 2 LuF3 = 6 LiF + Lu2Se3   -113 ± 50 kJ/mol
3 SrF2 + Sc2Se3 = 3 SrSe + 2 ScF3   -38 ± 40 kJ/mol
KI + RbBr = KBr + RbI   -3 ± 3 kJ/mol
3 BaO + 2 AlCl3 = 3 BaCl2 + Al2O3   -1200 ± 20 kJ/mol
3 BeS + 2 NdI3 = 3 BeI2 + Nd2S3   163 ± 30 kJ/mol
Li2S + MgSe = Li2Se + MgS   -17 ± 14 kJ/mol
CaTe + CdBr2 = CaBr2 + CdTe   -104 ± 14 kJ/mol


Na2S + MgI2 -> 2 NaI + MgS   −42 ± 3 kcal/mol
3 LiCl + GdN -> Li3N + GdCl3   92 ± 6 kcal/mol
SrTe + ZnF2 -> SrF2 + ZnTe   −45 ± 3 kcal/mol
3 ZnBr2 + 2 NdN -> Zn3N2 + 2 NdBr3   −32 ± 10 kcal/mol
Gd2O3 + Lu2Se3 -> Gd2Se3 + Lu2O3   −24 ± 7 kcal/mol
Be3N2 + Lu2O3 -> 3 BeO + 2 LuN   −21 ± 8 kcal/mol
Mg3N2 + Gd2O3 -> 3 MgO + 2 GdN   −50 ± 8 kcal/mol
3 CaSe + Sc2Te3 -> 3 CaTe + Sc2Se3   −4 ± 8 kcal/mol